# Polymorphs of MgH8C3N2O6 (calculated, ±3 kcal/mol)

1) Pna2_1, 190.0 Å³ per formula unit, relative energy 0.0 kcal/mol
   Mg: 6 O at 2.07–2.09 Å
   H: 0 to 1 C at 1.09 Å, 0 to 1 N at 1.02–1.04 Å
   C: 1 H at 1.09 Å, 2 O at 1.25 Å
   N: 2 to 3 H at 1.02–1.04 Å, 1 N at 1.44 Å
   O: 1 C at 1.25 Å, 1 Mg at 2.07–2.09 Å
2) P2_12_12_1, 197.5 Å³ per formula unit, relative energy 0.7 kcal/mol
   Mg: 6 O at 2.04–2.09 Å
   H: 0 to 1 C at 1.10 Å, 0 to 1 N at 1.02–1.04 Å
   C: 1 H at 1.10 Å, 2 O at 1.25 Å
   N: 2 to 3 H at 1.02–1.04 Å, 1 N at 1.44 Å
   O: 1 C at 1.25 Å, 1 Mg at 2.04–2.09 Å

* * *

# Polymorphs of MgHf3 (±3 kJ/mol)

1) P6_3/mmc, 86.6 Å³ per formula unit, relative energy 4.8 kJ/mol
   Hf: 8 Hf at 3.10–3.17 Å, 4 Mg at 3.11–3.13 Å
   Mg: 12 Hf at 3.11–3.13 Å
2) I4/mmm, 86.5 Å³ per formula unit, relative energy 0.0 kJ/mol
   Hf: 4 Mg at 3.10 Å, 8 Hf at 3.14 Å
   Hf: 8 Hf at 3.10–3.14 Å, 4 Mg at 3.14 Å
   Mg: 12 Hf at 3.10–3.14 Å
3) Fm-3m, 86.0 Å³ per formula unit, relative energy 60.7 kJ/mol
   Hf: 8 Hf at 3.03 Å, 6 Mg at 3.50 Å
   Hf: 10 Hf at 3.03–3.50 Å, 4 Mg at 3.03 Å
   Mg: 14 Hf at 3.03–3.50 Å

* * *

# Polymorphs of MgHf8N8O4 (±7 meV/atom)

a) P1, 287.1 Å³ per formula unit, energy above the lowest 70 meV/atom; a = 5.688 Å, b = 5.706 Å, c = 10.682 Å, α = 75.0 °, β = 74.8 °, γ = 60.3 °
   Hf: 1 to 2 O at 2.00–2.52 Å, 3 to 4 N at 1.98–2.42 Å
   Mg: 1 O at 1.97 Å, 3 N at 2.00–2.15 Å
   N: 2 to 6 Hf at 1.98–2.42 Å, 0 to 1 Mg at 2.00–2.15 Å
   O: 2 to 6 Hf at 2.00–2.52 Å, 0 to 1 Mg at 1.97 Å

b) P1, 259.8 Å³ per formula unit, energy above the lowest 10 meV/atom; a = 5.378 Å, b = 5.437 Å, c = 10.616 Å, α = 76.5 °, β = 75.5 °, γ = 60.7 °
   Hf: 2 O at 2.07–2.64 Å, 4 N at 2.04–2.39 Å
   Mg: 2 O at 2.12 Å, 4 N at 2.15–2.19 Å
   N: 4 Hf at 2.04–2.39 Å, 0 to 1 Mg at 2.15–2.19 Å
   O: 4 Hf at 2.07–2.64 Å, 0 to 1 Mg at 2.12 Å

c) P1, 265.5 Å³ per formula unit, energy above the lowest 4 meV/atom; a = 5.439 Å, b = 5.471 Å, c = 10.303 Å, α = 90.2 °, β = 93.5 °, γ = 119.7 °
   Hf: 1 to 2 O at 2.08–2.35 Å, 3 to 4 N at 2.03–2.75 Å
   Mg: 1 O at 2.03 Å, 3 N at 2.05–2.32 Å
   N: 3 to 4 Hf at 2.03–2.75 Å, 0 to 1 Mg at 2.05–2.32 Å
   O: 3 to 4 Hf at 2.08–2.35 Å, 0 to 1 Mg at 2.03 Å

d) P1, 262.5 Å³ per formula unit, energy above the lowest 0 meV/atom; a = 5.371 Å, b = 5.454 Å, c = 10.300 Å, α = 86.4 °, β = 81.3 °, γ = 61.7 °
   Hf: 2 O at 2.07–2.80 Å, 4 N at 2.01–2.62 Å
   Mg: 1 O at 2.06 Å, 3 N at 2.09–2.39 Å
   N: 4 Hf at 2.01–2.62 Å, 0 to 1 Mg at 2.09–2.39 Å
   O: 0 to 1 Mg at 2.06 Å, 4 Hf at 2.07–2.80 Å

* * *

# Polymorphs of MgHfN2

A) I4_1/amd, 44.5 Å³ per formula unit, relative energy 0 meV/atom; a = 4.417 Å, c = 9.119 Å; origin choice 2
   Hf (0.500, 0.250, 0.625): 6 N at 2.19–2.21 Å
   Mg (0.500, 0.750, 0.875): 6 N at 2.21–2.37 Å
   N (0.500, 0.750, 0.615): 3 Hf at 2.19–2.21 Å, 3 Mg at 2.21–2.37 Å
B) Pnma, 51.9 Å³ per formula unit, relative energy 82 meV/atom; a = 6.369 Å, b = 4.415 Å, c = 7.381 Å
   Hf (0.088, 0.750, 0.631): 5 N at 2.07–2.21 Å
   Mg (0.078, 0.750, 0.119): 5 N at 2.11–2.21 Å
   N (0.080, 0.250, 0.615): 3 Hf at 2.11–2.21 Å, 2 Mg at 2.18–2.20 Å
   N (0.084, 0.250, 0.131): 2 Hf at 2.07–2.09 Å, 3 Mg at 2.11–2.21 Å